Relaxed crystal structure (calculated, from a machine-learned potential, ±0.03 eV/atom)

### Sr2FeWO6
Space group P2_1/c (No. 14), 20 atoms in the conventional cell
Cell: a = 5.626 Å, b = 5.575 Å, c = 9.694 Å, β = 125.46 °
Sr ×4 at 0.2513 0.9804 0.7488; neighbours 12 O at 2.53–3.15 Å
Fe ×2 at 0.0000 0.0000 0.0000; neighbours 6 O at 2.08 Å
W ×2 at 0.5000 0.0000 0.5000; neighbours 6 O at 1.92 Å
O ×4 at 0.7337 0.7166 0.9714; neighbours 1 W at 1.92 Å, 1 Fe at 2.08 Å, 4 Sr at 2.55–3.15 Å
O ×4 at 0.3131 0.7649 0.0267; neighbours 1 W at 1.92 Å, 1 Fe at 2.09 Å, 4 Sr at 2.56–3.14 Å
O ×4 at 0.2068 0.5034 0.7603; neighbours 1 W at 1.92 Å, 1 Fe at 2.08 Å, 4 Sr at 2.53–3.10 Å
Volume 123.8 Å³ per formula unit, formation energy -2.697 eV/atom